Relaxed crystal structures (calculated, machine-learned potential, ±1.2 kcal/mol per atom)

Li3H36AsN12Se4
Space group I-43m (No. 217), 112 atoms in the conventional cell
Cell: a = 10.312 Å
Li ×6 at 0.0000 0.5000 0.5000
As ×2 at 0.5000 0.5000 0.5000
H ×24 at 0.7956 0.5897 0.4103
H ×48 at 0.8884 0.7160 0.3940
Se ×8 at 0.6294 0.3706 0.3706
N ×24 at 0.3859 0.1183 0.8817
Volume 548.3 Å³ per formula unit, formation energy -535 kcal/mol

---

MgCd2Co2O6
Space group R3 (No. 146), 33 atoms in the conventional cell
Cell: a = 5.254 Å, c = 14.438 Å
Mg ×3 at 0.6667 0.3333 0.1328
Cd ×3 at 0.3333 0.6667 0.0176
Cd ×3 at 0.3333 0.6667 0.2572
Co ×3 at 0.0000 0.0000 0.1516
Co ×3 at 0.6667 0.3333 0.3101
O ×9 at 0.9600 0.7082 0.0626
O ×9 at 0.3414 0.0629 0.2274
Volume 115.0 Å³ per formula unit, formation energy -386 kcal/mol

---

KIO2F2
Space group Pca2_1 (No. 29), 24 atoms in the conventional cell
Cell: a = 8.250 Å, b = 6.034 Å, c = 8.250 Å
K ×4 at 0.2864 0.0374 0.2871
I ×4 at 0.0037 0.5703 0.0028
O ×4 at 0.1995 0.3370 0.5273
O ×4 at 0.9551 0.3455 0.3008
F ×4 at 0.5791 0.1282 0.0784
F ×4 at 0.5696 0.2772 0.4220
Volume 102.7 Å³ per formula unit, formation energy -212 kcal/mol

---

Be2Si2O5
Space group Pm (No. 6), 9 atoms in the conventional cell
Cell: a = 4.287 Å, b = 2.749 Å, c = 8.109 Å, β = 91.60 °
Be ×1 at 0.7883 0.0000 0.2543
Be ×1 at 0.4997 0.5000 0.7096
Si ×1 at 0.3059 0.5000 0.0703
Si ×1 at 0.9572 0.0000 0.5207
O ×1 at 0.1056 0.0000 0.1218
O ×1 at 0.6794 0.0000 0.6579
O ×1 at 0.6039 0.5000 0.2013
O ×1 at 0.3885 0.5000 0.8878
O ×1 at 0.1715 0.5000 0.5762
Volume 95.5 Å³ per formula unit, formation energy -570 kcal/mol

---

Cu3GaN3
Space group Pm-3m (No. 221), 7 atoms in the conventional cell
Cell: a = 4.104 Å
Ga ×1 at 0.0000 0.0000 0.0000
Cu ×3 at 0.5000 0.0000 0.5000
N ×3 at 0.0000 0.5000 0.0000
Volume 69.1 Å³ per formula unit, formation energy 71 kcal/mol
Same arrangement of atoms: Cu3InN3, Cu3AlN3, Ca3PCl3, Ca3AsCl3

---

NaBaPdH3
Space group P6_3/mmc (No. 194), 12 atoms in the conventional cell
Cell: a = 5.995 Å, c = 6.053 Å
Ba ×2 at 0.3333 0.6667 0.7500
Na ×2 at 0.0000 0.0000 0.5000
H ×6 at 0.3341 0.1670 0.7500
Pd ×2 at 0.6667 0.3333 0.7500
Volume 94.2 Å³ per formula unit, formation energy -64 kcal/mol

---

MgFe6O10F2
Space group P1 (No. 1), 19 atoms in the conventional cell
Cell: a = 5.521 Å, b = 5.788 Å, c = 6.953 Å, α = 70.65 °, β = 73.59 °, γ = 81.28 °
Mg ×1 at 0.3468 0.8380 0.1577
Fe ×1 at 0.6750 0.6286 0.8354
Fe ×1 at 0.2719 0.3953 0.6734
Fe ×1 at 0.7489 0.5835 0.3439
Fe ×1 at 0.3304 0.3420 0.1697
Fe ×1 at 0.9777 0.0029 0.5193
Fe ×1 at 0.9328 0.0468 0.0026
O ×1 at 0.0091 0.6529 0.6893
O ×1 at 0.9550 0.8643 0.2809
O ×1 at 0.2365 0.1837 0.9781
O ×1 at 0.5907 0.5292 0.6371
O ×1 at 0.7297 0.7929 0.0420
O ×1 at 0.4077 0.4873 0.3657
O ×1 at 0.0505 0.1332 0.7170
O ×1 at 0.9817 0.3266 0.3262
O ×1 at 0.3410 0.6563 0.9652
O ×1 at 0.6914 0.3032 0.0310
F ×1 at 0.3577 0.9885 0.3644
F ×1 at 0.6276 0.9947 0.6514
Volume 200.7 Å³ per formula unit, formation energy -782 kcal/mol

---

EuNi2Ga3
Space group Cmcm (No. 63), 24 atoms in the conventional cell
Cell: a = 10.011 Å, b = 7.775 Å, c = 5.123 Å
Eu ×4 at 0.5000 0.6568 0.7500
Ga ×4 at 0.5000 0.0597 0.7500
Ga ×8 at 0.3076 0.2792 0.7500
Ni ×8 at 0.2042 0.5000 0.0000
Volume 99.7 Å³ per formula unit, formation energy -78 kcal/mol